## Solid-state reactions, energies at 0 K (computed, machine-learned potential)

2 Na3N + 3 MgS ⟶ 3 Na2S + Mg3N2   -167 ± 11 kcal/mol
3 BeSe + La2O3 ⟶ 3 BeO + La2Se3   -129 ± 8 kcal/mol
3 CaI2 + Lu2O3 ⟶ 3 CaO + 2 LuI3   121 ± 5 kcal/mol
Na2S + BaSe ⟶ Na2Se + BaS   -2 ± 3 kcal/mol
3 MgO + 2 LuBr3 ⟶ 3 MgBr2 + Lu2O3   -25 ± 5 kcal/mol
Na2Se + 2 AgCl ⟶ 2 NaCl + Ag2Se   -59 ± 5 kcal/mol